Relaxed crystal structures (computed, from a machine-learned potential, ±0.05 eV per atom)

### Ti3InC
Space group Pm-3m (No. 221), 5 atoms in the conventional cell
Cell: a = 4.222 Å
Ti ×3 at 0.0000 0.0000 0.5000; neighbours 2 C at 2.11 Å, 4 In at 2.99 Å, 8 Ti at 2.99 Å
In ×1 at 0.5000 0.5000 0.5000; neighbours 12 Ti at 2.99 Å
C ×1 at 0.0000 0.0000 0.0000; neighbours 6 Ti at 2.11 Å
Volume 75.2 Å³ per formula unit, formation energy -3.21 eV per formula unit
Same arrangement of atoms: AlFe3O, Cr3SnN, Sc3TlB, Ni3InN

### Tm3InC
Space group I4mm (No. 107), 10 atoms in the conventional cell
Cell: a = 4.790 Å, c = 9.824 Å
Tm ×2 at 0.0000 0.0000 0.8388; neighbours 1 C at 2.21 Å, 8 Tm at 3.37–3.49 Å, 4 In at 3.39 Å
Tm ×4 at 0.5000 0.0000 0.0968; neighbours 2 C at 2.40 Å, 8 Tm at 3.37–3.49 Å, 4 In at 3.38–3.48 Å
In ×2 at 0.5000 0.5000 0.8540; neighbours 1 C at 2.55 Å, 12 Tm at 3.38–3.48 Å
C ×2 at 0.5000 0.5000 0.1135; neighbours 5 Tm at 2.21–2.40 Å, 1 In at 2.55 Å
Volume 112.7 Å³ per formula unit, formation energy -2.06 eV per formula unit

### V2InC
Space group P6_3/mmc (No. 194), 8 atoms in the conventional cell
Cell: a = 3.006 Å, c = 13.469 Å
V ×4 at 0.3333 0.6667 0.0790; neighbours 3 C at 2.04 Å, 9 V at 2.75–3.01 Å, 3 In at 2.88 Å
In ×2 at 0.3333 0.6667 0.7500; neighbours 6 V at 2.88 Å, 6 In at 3.01 Å
C ×2 at 0.0000 0.0000 0.0000; neighbours 6 V at 2.04 Å
Volume 52.7 Å³ per formula unit, formation energy -1.70 eV per formula unit
Same arrangement of atoms: Ti2PbC, Zr2PbC, Mo2GaC, Cr2GaC

### Zr2InC
Space group P6_3/mmc (No. 194), 8 atoms in the conventional cell
Cell: a = 3.339 Å, c = 14.896 Å
Zr ×4 at 0.6667 0.3333 0.5833; neighbours 3 C at 2.29 Å, 9 Zr at 3.14–3.34 Å, 3 In at 3.14 Å
In ×2 at 0.6667 0.3333 0.2500; neighbours 6 Zr at 3.14 Å, 6 In at 3.34 Å
C ×2 at 0.0000 0.0000 0.5000; neighbours 6 Zr at 2.29 Å
Volume 71.9 Å³ per formula unit, formation energy -3.38 eV per formula unit
Same arrangement of atoms: Ti2CdC, Nb2InC, Ta2InC, Ti2PbC

### IrC4
Space group P1 (No. 1), 10 atoms in the conventional cell
Cell: a = 4.059 Å, b = 4.087 Å, c = 5.335 Å, α = 77.06 °, β = 88.94 °, γ = 87.35 °
Ir ×1 at 0.4282 0.9424 0.5426; neighbours 7 C at 2.04–2.64 Å, 2 Ir at 2.83–3.31 Å
Ir ×1 at 0.0535 0.9599 0.9928; neighbours 6 C at 2.04–2.36 Å, 2 Ir at 2.83–3.31 Å
C ×1 at 0.1891 0.2879 0.2438; neighbours 2 C at 1.51–1.53 Å, 2 Ir at 2.10–2.19 Å
C ×1 at 0.6493 0.6918 0.2751; neighbours 2 C at 1.42–1.51 Å, 2 Ir at 2.10–2.34 Å
C ×1 at 0.8436 0.6708 0.7768; neighbours 2 C at 1.42–1.46 Å, 2 Ir at 2.05–2.22 Å
C ×1 at 0.3177 0.3051 0.7435; neighbours 2 C at 1.51 Å, 3 Ir at 2.04–2.64 Å
C ×1 at 0.5606 0.4882 0.8692; neighbours 3 C at 1.42–1.52 Å, 1 Ir at 2.29 Å
C ×1 at 0.0848 0.5755 0.5962; neighbours 3 C at 1.46–1.51 Å, 1 Ir at 2.06 Å
C ×1 at 0.4187 0.5595 0.1071; neighbours 3 C at 1.47–1.53 Å, 1 Ir at 2.15 Å
C ×1 at 0.9544 0.5190 0.3528; neighbours 3 C at 1.42–1.51 Å, 1 Ir at 2.36 Å
Volume 43.1 Å³ per formula unit, formation energy 4.17 eV per formula unit

### IrC2
Space group Ima2 (No. 46), 12 atoms in the conventional cell
Cell: a = 5.512 Å, b = 5.047 Å, c = 4.578 Å
Ir ×4 at 0.2500 0.9599 0.3112; neighbours 5 C at 2.00–2.54 Å, 4 Ir at 2.79–3.12 Å
C ×4 at 0.2500 0.9427 0.7570; neighbours 1 C at 1.34 Å, 3 Ir at 2.04–2.54 Å
C ×4 at 0.7500 0.6567 0.4314; neighbours 1 C at 1.34 Å, 2 Ir at 2.00 Å
Volume 31.8 Å³ per formula unit, formation energy 3.49 eV per formula unit

### IrC2
Space group C2/m (No. 12), 48 atoms in the conventional cell
Cell: a = 8.755 Å, b = 5.427 Å, c = 9.784 Å, β = 91.64 °
Ir ×4 at 0.7660 0.0000 0.9982; neighbours 7 C at 2.03–2.46 Å, 4 Ir at 2.73–3.34 Å
Ir ×4 at 0.2521 0.0000 0.5041; neighbours 6 C at 2.03–2.50 Å, 6 Ir at 2.72–3.44 Å
Ir ×8 at 0.4738 0.2478 0.7530; neighbours 7 C at 2.01–2.59 Å, 5 Ir at 2.69–3.44 Å
C ×8 at 0.4340 0.7588 0.9542; neighbours 1 C at 1.44 Å, 3 Ir at 2.01–2.25 Å
C ×8 at 0.4254 0.7462 0.4905; neighbours 1 C at 1.31 Å, 4 Ir at 2.05–2.59 Å
C ×4 at 0.7098 0.0000 0.2901; neighbours 1 C at 1.44 Å, 3 Ir at 2.03–2.13 Å
C ×4 at 0.6502 0.0000 0.7736; neighbours 1 C at 1.32 Å, 3 Ir at 2.05–2.39 Å
C ×4 at 0.1650 0.0000 0.8021; neighbours 1 C at 1.44 Å, 3 Ir at 2.03–2.20 Å
C ×4 at 0.2020 0.0000 0.2509; neighbours 1 C at 1.32 Å, 4 Ir at 2.06–2.50 Å
Volume 29.0 Å³ per formula unit, formation energy 2.66 eV per formula unit

### Ir4C5
Space group P-4c2 (No. 116), 36 atoms in the conventional cell
Cell: a = 5.003 Å, c = 14.941 Å
Ir ×2 at 0.5000 0.5000 0.0000; neighbours 8 C at 2.07–2.65 Å, 4 Ir at 2.65 Å
Ir ×2 at 0.5000 0.5000 0.7500; neighbours 6 C at 2.08–2.26 Å, 4 Ir at 2.78 Å
Ir ×4 at 0.0000 0.0000 0.8617; neighbours 6 C at 2.10–2.17 Å, 5 Ir at 2.54–3.34 Å
Ir ×4 at 0.0000 0.5000 0.9407; neighbours 6 C at 2.04–2.26 Å, 5 Ir at 2.65–3.42 Å
Ir ×4 at 0.0000 0.5000 0.6694; neighbours 6 C at 2.09–2.19 Å, 5 Ir at 2.54–3.42 Å
C ×4 at 0.8188 0.8188 0.7500; neighbours 5 Ir at 2.10–2.26 Å
C ×8 at 0.6898 0.8294 0.9457; neighbours 5 Ir at 2.07–2.26 Å
C ×8 at 0.7377 0.3382 0.8509; neighbours 5 Ir at 2.04–2.65 Å
Volume 93.5 Å³ per formula unit, formation energy 9.96 eV per formula unit